# Polymorphs of Mg6NiCO8 (computed, ±10 kJ/mol)

A) Amm2, 149.1 Å³ per formula unit, energy above the lowest 27.9 kJ/mol
   Mg: 6 O at 2.01–2.31 Å
   Ni: 6 O at 2.11–2.13 Å
   C: 2 O at 1.35 Å
   O: 2 to 6 Mg at 2.01–2.31 Å, 0 to 2 Ni at 2.11–2.13 Å, 0 to 1 C at 1.35 Å

B) Amm2, 150.1 Å³ per formula unit, energy above the lowest 0.0 kJ/mol
   Mg: 6 O at 2.06–2.36 Å
   Ni: 6 O at 2.01–2.06 Å
   C: 2 O at 1.35 Å
   O: 0 to 2 Ni at 2.01–2.06 Å, 4 to 6 Mg at 2.06–2.36 Å, 0 to 1 C at 1.35 Å

---

# Polymorphs of Li3Ni2C4O12 (±3 kcal/mol)

a) P2_1, 255.4 Å³ per formula unit, energy above the lowest 5.4 kcal/mol
   Li: 4 O at 1.82–2.14 Å
   Ni: 5 O at 1.82–2.20 Å, 1 Ni at 2.31 Å
   C: 3 O at 1.23–1.31 Å
   O: 1 C at 1.23–1.31 Å, 0 to 2 Li at 1.82–2.14 Å, 0 to 1 Ni at 1.82–2.20 Å
b) P1, 215.3 Å³ per formula unit, energy above the lowest 0.0 kcal/mol
   Li: 4 to 5 O at 1.88–2.47 Å
   Ni: 6 O at 1.87–2.10 Å
   C: 3 O at 1.24–1.31 Å
   O: 1 C at 1.24–1.31 Å, 1 Ni at 1.87–2.10 Å, 0 to 2 Li at 1.88–2.47 Å
c) P1, 233.8 Å³ per formula unit, energy above the lowest 19.6 kcal/mol
   Li: 4 to 5 O at 1.86–2.22 Å
   Ni: 5 to 6 O at 1.97–2.11 Å
   C: 3 O at 1.26–1.31 Å
   O: 1 C at 1.26–1.31 Å, 0 to 2 Li at 1.86–2.22 Å, 0 to 1 Ni at 1.97–2.11 Å

---

# Crystal structures (±0.05 eV per atom)

NiC4N2S4O12
Space group P-1 (No. 2), 23 atoms in the conventional cell
Cell: a = 5.235 Å, b = 8.480 Å, c = 8.940 Å, α = 114.46 °, β = 95.88 °, γ = 92.33 °
Ni ×1 at 0.5000 0.5000 0.5000; neighbours 4 O at 2.00–2.10 Å
C ×2 at 0.6414 0.2303 0.0013; neighbours 1 O at 1.13 Å
C ×2 at 0.2618 0.3177 0.2882; neighbours 1 O at 1.12 Å
S ×2 at 0.0502 0.3666 0.7583; neighbours 1 O at 1.44 Å, 1 N at 1.55 Å
S ×2 at 0.7372 0.1669 0.4628; neighbours 2 O at 1.50–1.63 Å, 1 N at 1.64 Å
N ×2 at 0.9054 0.1897 0.6373; neighbours 2 S at 1.55–1.64 Å
O ×2 at 0.1678 0.3531 0.9049; neighbours 1 S at 1.44 Å
O ×2 at 0.5927 0.1016 0.8900; neighbours 1 C at 1.13 Å
O ×2 at 0.1521 0.2136 0.1727; neighbours 1 C at 1.12 Å
O ×2 at 0.7860 0.3266 0.4336; neighbours 1 S at 1.50 Å, 1 Ni at 2.10 Å
O ×2 at 0.4473 0.1821 0.5153; neighbours 1 O at 1.47 Å, 1 S at 1.63 Å
O ×2 at 0.4266 0.3632 0.6301; neighbours 1 O at 1.47 Å, 1 Ni at 2.00 Å
Volume 357.9 Å³ per formula unit, formation energy -10.19 eV per formula unit

MgCu2O4
Space group I4_1/a (No. 88), 28 atoms in the conventional cell, origin choice 2
Cell: a = 5.368 Å, c = 9.269 Å
Mg ×4 at 0.5000 0.7500 0.6250; neighbours 8 O at 2.20–2.30 Å
Cu ×8 at 0.7500 0.2500 0.7500; neighbours 4 O at 1.82 Å
O ×16 at 0.7022 0.4034 0.5753; neighbours 2 Cu at 1.82 Å, 2 Mg at 2.20–2.30 Å
Volume 66.8 Å³ per formula unit, formation energy -8.89 eV per formula unit

ScSn3
Space group P6_3/mmc (No. 194), 8 atoms in the conventional cell
Cell: a = 6.240 Å, c = 5.661 Å
Sc ×2 at 0.6667 0.3333 0.2500; neighbours 12 Sn at 3.12–3.34 Å
Sn ×6 at 0.3368 0.1684 0.7500; neighbours 8 Sn at 3.09–3.37 Å, 4 Sc at 3.12–3.34 Å
Volume 95.4 Å³ per formula unit, formation energy -1.09 eV per formula unit

Co8As2TeO16
Space group Cmce (No. 64), 108 atoms in the conventional cell
Cell: a = 5.989 Å, b = 23.641 Å, c = 8.444 Å
Co ×8 at 0.2500 0.5741 0.2500; neighbours 6 O at 2.02–2.20 Å
Co ×8 at 0.0000 0.9419 0.1282; neighbours 4 O at 1.95–2.00 Å
Co ×8 at 0.2500 0.8061 0.7500; neighbours 6 O at 2.06–2.14 Å
Co ×8 at 0.5000 0.6346 0.5268; neighbours 6 O at 2.05–2.24 Å
Te ×4 at 0.5000 0.5000 0.5000; neighbours 6 O at 1.92 Å
As ×8 at 0.5000 0.8097 0.3912; neighbours 4 O at 1.67–1.72 Å
O ×16 at 0.7789 0.9413 0.4939; neighbours 1 Te at 1.92 Å, 3 Co at 1.96–2.24 Å
O ×8 at 0.5000 0.8696 0.7826; neighbours 5 Co at 2.02–2.14 Å
O ×8 at 0.5000 0.7531 0.2722; neighbours 1 As at 1.67 Å, 2 Co at 2.06 Å
O ×8 at 0.0000 0.8678 0.2307; neighbours 1 As at 1.72 Å, 2 Co at 1.95–2.05 Å
O ×8 at 0.0000 0.9913 0.7272; neighbours 1 Te at 1.93 Å, 3 Co at 2.00–2.16 Å
O ×16 at 0.2705 0.8137 0.5044; neighbours 1 As at 1.68 Å, 2 Co at 2.05–2.09 Å
Volume 298.9 Å³ per formula unit, formation energy -37.40 eV per formula unit

---

# Polymorphs of NiH4C2N2S4 (±8 kJ/mol)

a) P2_1/c, 186.4 Å³ per formula unit, relative energy 0.0 kJ/mol
   Ni: 4 S at 2.20 Å
   H: 1 N at 1.01 Å
   C: 1 N at 1.31 Å, 2 S at 1.71 Å
   S: 1 C at 1.71 Å, 1 Ni at 2.20 Å
   N: 2 H at 1.01 Å, 1 C at 1.31 Å

b) P2_1/c, 188.4 Å³ per formula unit, relative energy 0.3 kJ/mol
   Ni: 4 S at 2.20 Å
   H: 1 N at 1.01 Å
   C: 1 N at 1.31 Å, 2 S at 1.71 Å
   S: 1 C at 1.71 Å, 1 Ni at 2.20 Å
   N: 2 H at 1.01 Å, 1 C at 1.31 Å

---

# Polymorphs of Ni2C3N6 (±1.7 kcal/mol)

1) R3c, 113.6 Å³ per formula unit, relative energy 0.0 kcal/mol; a = 5.335 Å, c = 27.641 Å
   Ni (0.000, 0.000, 0.165): 6 N at 2.02–2.09 Å
   Ni (0.667, 0.333, 0.168): 6 N at 1.94–2.00 Å
   C (0.995, 0.645, 0.084): 2 N at 1.22 Å
   N (0.958, 0.657, 0.127): 1 C at 1.22 Å, 2 Ni at 2.00–2.02 Å
   N (0.696, 0.653, 0.206): 1 C at 1.23 Å, 2 Ni at 1.94–2.09 Å
2) R3, 116.8 Å³ per formula unit, relative energy 35.9 kcal/mol; a = 5.488 Å, c = 13.429 Å
   Ni (0.333, 0.667, 0.490): 6 N at 2.08–2.15 Å
   Ni (0.333, 0.667, 0.838): 6 N at 1.92–2.08 Å
   C (0.106, 0.772, 0.000): 2 N at 1.21–1.24 Å
   N (0.661, 0.783, 0.919): 1 C at 1.24 Å, 2 Ni at 1.92–2.08 Å
   N (0.690, 0.999, 0.082): 1 C at 1.21 Å, 2 Ni at 2.08–2.15 Å

---

# Crystal structures (±0.7 kcal/mol per atom)

### NiC4O6
Space group C2/c (No. 15), 44 atoms in the conventional cell
Cell: a = 13.730 Å, b = 6.652 Å, c = 6.884 Å, β = 119.09 °
Ni ×4 at 0.2500 0.2500 0.5000; neighbours 6 O at 1.76–2.08 Å
C ×8 at 0.1407 0.1329 0.0553; neighbours 2 O at 1.25–1.27 Å, 1 C at 1.45 Å
C ×8 at 0.0412 0.1335 0.8402; neighbours 2 C at 1.21–1.45 Å
O ×8 at 0.1325 0.2355 0.2018; neighbours 1 C at 1.27 Å, 1 Ni at 1.90 Å
O ×8 at 0.2255 0.0393 0.0843; neighbours 1 C at 1.25 Å, 1 Ni at 2.08 Å
O ×8 at 0.1464 0.3443 0.5553; neighbours 1 Ni at 1.76 Å
Volume 137.4 Å³ per formula unit, formation energy -39 kcal/mol

### NiC4O4
Space group Pa-3 (No. 205), 72 atoms in the conventional cell
Cell: a = 10.568 Å
Ni ×8 at 0.8789 0.1211 0.6211; neighbours 4 C at 1.82 Å
C ×8 at 0.7792 0.2208 0.7208; neighbours 1 O at 1.14 Å, 1 Ni at 1.83 Å
C ×24 at 0.7787 0.0195 0.5244; neighbours 1 O at 1.14 Å, 1 Ni at 1.82 Å
O ×8 at 0.7170 0.2830 0.7830; neighbours 1 C at 1.14 Å
O ×24 at 0.7169 0.9553 0.4641; neighbours 1 C at 1.14 Å
Volume 147.5 Å³ per formula unit, formation energy -153 kcal/mol